Relaxed crystal structures (computed, machine-learned potential, ±5 kJ/mol per atom)

### Li6Cr2O7
Space group P2_1/c (No. 14), 30 atoms in the conventional cell
Cell: a = 4.955 Å, b = 5.685 Å, c = 9.612 Å, β = 110.62 °
Li ×4; neighbours 5 O at 1.94–2.04 Å
Li ×4; neighbours 5 O at 1.94–1.99 Å
Li ×4; neighbours 5 O at 1.93–2.13 Å
Cr ×4; neighbours 6 O at 1.79–2.04 Å
O ×2; neighbours 4 Li at 1.94 Å, 2 Cr at 2.04 Å
O ×4; neighbours 2 Cr at 1.91–1.98 Å, 4 Li at 1.99–2.06 Å
O ×4; neighbours 1 Cr at 1.79 Å, 5 Li at 1.93–1.96 Å
O ×4; neighbours 2 Cr at 1.89–1.99 Å, 4 Li at 1.99–2.13 Å
Volume 126.7 Å³ per formula unit, formation energy −3141 kJ/mol

### RbGe
Space group I4_1/acd (No. 142), 64 atoms in the conventional cell
Cell: a = 10.966 Å, c = 17.857 Å
Rb ×16; neighbours 8 Ge at 3.64–3.72 Å, 10 Rb at 3.71–5.48 Å
Rb ×16; neighbours 6 Ge at 3.62–3.77 Å, 9 Rb at 3.70–5.30 Å
Ge ×32; neighbours 3 Ge at 2.57 Å, 7 Rb at 3.62–3.77 Å
Volume 67.1 Å³ per formula unit, formation energy −41 kJ/mol
Same arrangement of atoms: CsSn, RbSi, CsGe

### CrSbS3
Space group Pnma (No. 62), 20 atoms in the conventional cell
Cell: a = 8.687 Å, b = 3.600 Å, c = 12.789 Å
Cr ×4; neighbours 6 S at 2.36–2.46 Å
Sb ×4; neighbours 3 S at 2.51–2.53 Å
S ×4; neighbours 1 Cr at 2.42 Å, 2 Sb at 2.51 Å
S ×4; neighbours 2 Cr at 2.46 Å, 1 Sb at 2.53 Å
S ×4; neighbours 3 Cr at 2.36–2.40 Å
Volume 100.0 Å³ per formula unit, formation energy −310 kJ/mol

### Na4CaSnSi2SO12
Space group Cc (No. 9), 84 atoms in the conventional cell
Cell: a = 15.437 Å, b = 9.347 Å, c = 9.271 Å, β = 126.59 °
Na ×4; neighbours 6 O at 2.37–3.00 Å
Na ×4; neighbours 7 O at 2.31–3.01 Å
Na ×4; neighbours 8 O at 2.23–3.00 Å
Na ×4; neighbours 6 O at 2.32–2.62 Å
Ca ×4; neighbours 6 O at 2.17–2.56 Å
Si ×4; neighbours 4 O at 1.58–1.68 Å
Si ×4; neighbours 4 O at 1.57–1.68 Å
Sn ×4; neighbours 6 O at 1.97–2.80 Å
S ×4; neighbours 4 O at 1.45–1.51 Å
O ×4; neighbours 1 Si at 1.58 Å, 1 Ca at 2.17 Å, 2 Na at 2.31–3.00 Å
O ×4; neighbours 1 S at 1.45 Å, 1 Ca at 2.30 Å, 1 Na at 2.37 Å
O ×4; neighbours 1 Si at 1.57 Å, 1 Ca at 2.17 Å, 2 Na at 2.23–3.00 Å
O ×4; neighbours 1 Si at 1.68 Å, 1 Sn at 1.97 Å, 2 Na at 2.76–2.83 Å
O ×4; neighbours 1 Si at 1.68 Å, 1 Sn at 1.97 Å, 2 Na at 2.40–2.82 Å
O ×4; neighbours 1 S at 1.51 Å, 1 Sn at 2.18 Å, 1 Na at 2.53 Å
O ×4; neighbours 1 Si at 1.60 Å, 1 Ca at 2.29 Å, 3 Na at 2.34–2.51 Å
O ×4; neighbours 1 Si at 1.60 Å, 1 Ca at 2.25 Å, 3 Na at 2.39–2.51 Å
O ×4; neighbours 1 S at 1.47 Å, 3 Na at 2.41–3.01 Å, 1 Ca at 2.56 Å
O ×4; neighbours 1 Si at 1.67 Å, 1 Sn at 2.02 Å, 3 Na at 2.32–2.66 Å
O ×4; neighbours 1 S at 1.46 Å, 2 Na at 2.34–2.42 Å, 1 Sn at 2.80 Å
O ×4; neighbours 1 Si at 1.68 Å, 1 Sn at 2.00 Å, 3 Na at 2.53–2.62 Å
Volume 268.5 Å³ per formula unit, formation energy −4932 kJ/mol

---

Relaxed crystal structures (±0.05 eV/atom)

### K3ReC4N4O2
Space group P-1 (No. 2), 14 atoms in the conventional cell
Cell: a = 6.557 Å, b = 7.085 Å, c = 9.028 Å, α = 89.59 °, β = 72.04 °, γ = 64.57 °
K ×2 at 0.6605 0.6818 0.9797; neighbours 2 O at 2.67–2.68 Å, 4 N at 2.87–3.16 Å
K ×1 at 0.0000 0.0000 0.5000; neighbours 2 N at 2.83 Å
Re ×1 at 0.0000 0.0000 0.0000; neighbours 2 O at 1.78 Å, 2 C at 2.12 Å, 2 N at 2.29 Å
C ×2 at 0.8756 0.2039 0.8406; neighbours 1 N at 1.17 Å, 1 Re at 2.12 Å
C ×2 at 0.0987 0.7617 0.7580; neighbours 1 N at 1.19 Å
N ×2 at 0.8600 0.3284 0.1351; neighbours 1 C at 1.19 Å, 1 Re at 2.29 Å, 2 K at 2.87–2.96 Å
N ×2 at 0.7898 0.3214 0.7609; neighbours 1 C at 1.17 Å, 3 K at 2.83–3.16 Å
O ×2 at 0.2880 0.9920 0.9226; neighbours 1 Re at 1.78 Å, 2 K at 2.67–2.68 Å
Volume 356.5 Å³ per formula unit, formation energy -0.395 eV/atom

---

### GdH18C3S3O18F9
Space group P6_3/m (No. 176), 104 atoms in the conventional cell
Cell: a = 13.751 Å, c = 7.222 Å
Gd ×2 at 0.6667 0.3333 0.7500; neighbours 9 O at 2.40–2.50 Å
H ×12 at 0.6445 0.5448 0.8579; neighbours 1 O at 0.97 Å
H ×12 at 0.8690 0.5044 0.5369; neighbours 1 O at 0.97 Å
H ×12 at 0.7673 0.4912 0.4243; neighbours 1 O at 0.97 Å
C ×6 at 0.7757 0.7739 0.2500; neighbours 3 F at 1.32 Å, 1 S at 1.83 Å
S ×6 at 0.6793 0.6220 0.2500; neighbours 3 O at 1.45 Å, 1 C at 1.83 Å
O ×6 at 0.6517 0.5071 0.7500; neighbours 2 H at 0.97 Å, 1 Gd at 2.50 Å
O ×12 at 0.7904 0.4524 0.5106; neighbours 2 H at 0.97 Å, 1 Gd at 2.40 Å
O ×6 at 0.7530 0.5752 0.2500; neighbours 1 S at 1.45 Å
O ×12 at 0.6154 0.6015 0.4190; neighbours 1 S at 1.45 Å
F ×6 at 0.7170 0.8268 0.2500; neighbours 1 C at 1.33 Å
F ×12 at 0.8401 0.8036 0.3992; neighbours 1 C at 1.32 Å
Volume 591.3 Å³ per formula unit, formation energy -1.480 eV/atom
Same arrangement of atoms: HoH18C3S3O18F9, LaH18C3S3O18F9, YH18C3S3O18F9, LuH18C3S3O18F9